Relaxed crystal structures (computed, from a machine-learned potential, ±0.07 eV per atom)

Y6Fe16O
Space group Im-3m (No. 229), 46 atoms in the conventional cell
Cell: a = 8.883 Å
Y ×12 at 0.0000 0.0000 0.2700; neighbours 1 O at 2.40 Å, 12 Fe at 2.89–3.15 Å
Fe ×8 at 0.7500 0.7500 0.7500; neighbours 6 Fe at 2.48 Å, 6 Y at 3.15 Å
Fe ×24 at 0.6625 0.6625 0.0000; neighbours 8 Fe at 2.48–2.89 Å, 4 Y at 2.89–3.06 Å
O ×2 at 0.5000 0.5000 0.5000; neighbours 6 Y at 2.40 Å
Volume 350.4 Å³ per formula unit, formation energy −6.99 eV per formula unit
Same arrangement of atoms: Ho6Fe16O, Ag16Ca6N, Dy6Fe16O

Li2AcIn
Space group Fm-3m (No. 225), 16 atoms in the conventional cell
Cell: a = 7.232 Å
Li ×8 at 0.7500 0.2500 0.7500; neighbours 4 In at 3.13 Å, 4 Ac at 3.13 Å
Ac ×4 at 0.0000 0.0000 0.0000; neighbours 8 Li at 3.13 Å, 6 In at 3.62 Å, 12 Ac at 5.11 Å
In ×4 at 0.0000 0.5000 0.0000; neighbours 8 Li at 3.13 Å, 6 Ac at 3.62 Å
Volume 94.6 Å³ per formula unit, formation energy −1.22 eV per formula unit
Same arrangement of atoms: Li2DyIn